Crystal structures (calculated, from a machine-learned potential, ±0.05 eV per atom)

Na2Al2As3
Space group P2_1/c (No. 14), 56 atoms in the conventional cell
Cell: a = 13.026 Å, b = 6.690 Å, c = 14.351 Å, β = 90.27 °
Na ×4 at 0.3622 0.0564 0.9898
Na ×4 at 0.8493 0.4101 0.0200
Na ×4 at 0.5861 0.4483 0.1055
Na ×4 at 0.0671 0.1065 0.9188
Al ×4 at 0.8162 0.7140 0.8350
Al ×4 at 0.4064 0.2044 0.7304
Al ×4 at 0.6885 0.2375 0.8275
Al ×4 at 0.9115 0.2364 0.7590
As ×4 at 0.5334 0.0297 0.8270
As ×4 at 0.6616 0.5471 0.9136
As ×4 at 0.8395 0.0509 0.8956
As ×4 at 0.7531 0.1604 0.1702
As ×4 at 0.9795 0.5303 0.8433
As ×4 at 0.7507 0.7860 0.1742
Volume 156.3 Å³ per formula unit, formation energy -4.36 eV per formula unit

Na3Al2As3O12
Space group C2 (No. 5), 160 atoms in the conventional cell
Cell: a = 14.508 Å, b = 13.263 Å, c = 9.737 Å, β = 96.89 °
Na ×4 at 0.3152 0.8589 0.5167
Na ×4 at 0.7023 0.9975 0.8236
Na ×4 at 0.2505 0.7507 0.2355
Na ×4 at 0.6844 0.0450 0.2637
Na ×4 at 0.6009 0.6264 0.5913
Na ×4 at 0.3994 0.3565 0.9293
Al ×2 at 0.5000 0.0290 0.5000
Al ×4 at 0.6116 0.3573 0.7202
Al ×4 at 0.3904 0.6385 0.7786
Al ×2 at 0.5000 0.9684 0.0000
Al ×2 at 0.5000 0.7473 0.0000
Al ×2 at 0.5000 0.2472 0.5000
As ×4 at 0.4937 0.8325 0.2974
As ×4 at 0.3064 0.1453 0.4260
As ×4 at 0.4999 0.1628 0.1991
As ×4 at 0.8932 0.9357 0.5945
As ×4 at 0.6920 0.8498 0.0828
As ×4 at 0.1079 0.0595 0.9086
O ×4 at 0.0714 0.9447 0.8513
O ×4 at 0.4178 0.2514 0.1663
O ×4 at 0.1922 0.1007 0.8271
O ×4 at 0.6249 0.2516 0.5780
O ×4 at 0.4812 0.3483 0.6295
O ×4 at 0.8027 0.8977 0.6671
O ×4 at 0.2518 0.1551 0.5634
O ×4 at 0.6272 0.0408 0.5744
O ×4 at 0.5207 0.1429 0.3778
O ×4 at 0.5185 0.6459 0.8720
O ×4 at 0.0686 0.0504 0.3506
O ×4 at 0.7607 0.8593 0.2337
O ×4 at 0.4615 0.9382 0.6265
O ×4 at 0.6042 0.7964 0.6494
O ×4 at 0.8714 0.9506 0.4215
O ×4 at 0.3756 0.7425 0.9194
O ×4 at 0.4206 0.7470 0.6667
O ×4 at 0.3990 0.1941 0.8477
O ×4 at 0.2524 0.8532 0.0536
O ×4 at 0.5413 0.0541 0.8712
O ×4 at 0.6217 0.9507 0.0837
O ×4 at 0.5262 0.8504 0.8792
O ×4 at 0.8706 0.0433 0.9185
O ×4 at 0.7652 0.1382 0.7213
Volume 232.5 Å³ per formula unit, formation energy -44.99 eV per formula unit